## Relaxed crystal structures (computed, ±0.7 kcal/mol per atom)

Cu5P2O10
Space group P-1 (No. 2), 17 atoms in the conventional cell
Cell: a = 5.179 Å, b = 5.274 Å, c = 7.576 Å, α = 97.14 °, β = 90.14 °, γ = 111.68 °
Cu ×2 at 0.2891 0.6184 0.0554
Cu ×2 at 0.8816 0.7503 0.3626
Cu ×1 at 0.0000 0.0000 0.0000
P ×2 at 0.5429 0.8441 0.7083
O ×2 at 0.9540 0.6836 0.1136
O ×2 at 0.4829 0.1068 0.7595
O ×2 at 0.6191 0.7532 0.8858
O ×2 at 0.2950 0.6236 0.6083
O ×2 at 0.1942 0.0992 0.4000
Volume 190.6 Å³ per formula unit, formation energy -616 kcal/mol

Cu3P4O14
Space group P2_1/c (No. 14), 42 atoms in the conventional cell
Cell: a = 6.833 Å, b = 8.434 Å, c = 9.276 Å, β = 109.96 °
Cu ×4 at 0.3068 0.8699 0.4847
Cu ×2 at 0.5000 0.0000 0.0000
P ×4 at 0.8951 0.4941 0.7933
P ×4 at 0.4134 0.2649 0.1990
O ×4 at 0.2139 0.9361 0.8660
O ×4 at 0.1240 0.8767 0.5853
O ×4 at 0.4994 0.1136 0.6129
O ×4 at 0.3832 0.1032 0.1335
O ×4 at 0.4747 0.7698 0.1259
O ×4 at 0.1279 0.9785 0.3219
O ×4 at 0.1918 0.1628 0.6821
Volume 251.2 Å³ per formula unit, formation energy -876 kcal/mol

Cu4P2O9
Space group P-1 (No. 2), 30 atoms in the conventional cell
Cell: a = 6.244 Å, b = 7.512 Å, c = 8.003 Å, α = 99.54 °, β = 112.14 °, γ = 98.41 °
Cu ×2 at 0.8871 0.1082 0.7585
Cu ×2 at 0.4094 0.1268 0.7637
Cu ×2 at 0.6523 0.3828 0.5874
Cu ×2 at 0.1523 0.6700 0.9351
P ×2 at 0.9982 0.7840 0.5784
P ×2 at 0.3726 0.2608 0.1519
O ×2 at 0.5119 0.5852 0.6658
O ×2 at 0.3489 0.0694 0.1936
O ×2 at 0.1306 0.2924 0.0286
O ×2 at 0.1483 0.7802 0.4636
O ×2 at 0.2963 0.7218 0.2020
O ×2 at 0.0019 0.6216 0.6702
O ×2 at 0.7471 0.7957 0.4644
O ×2 at 0.1173 0.9676 0.7389
O ×2 at 0.4768 0.7284 0.9614
Volume 166.9 Å³ per formula unit, formation energy -578 kcal/mol